## Crystal structures (computed, from a machine-learned potential, ±0.05 eV per atom)

### SmAg2Hg
Space group Fm-3m (No. 225), 16 atoms in the conventional cell
Cell: a = 6.946 Å
Sm ×4 at 0.5000 0.0000 0.0000; neighbours 8 Ag at 3.01 Å, 6 Hg at 3.47 Å, 12 Sm at 4.91 Å
Ag ×8 at 0.7500 0.7500 0.2500; neighbours 4 Sm at 3.01 Å, 4 Hg at 3.01 Å, 6 Ag at 3.47 Å
Hg ×4 at 0.5000 0.5000 0.0000; neighbours 8 Ag at 3.01 Å, 6 Sm at 3.47 Å
Volume 83.8 Å³ per formula unit, formation energy -1.25 eV per formula unit
Same arrangement of atoms: TmPt2In, LiTmPt2, HfNi2Zn

### ScMn2O5
Space group Pbam (No. 55), 32 atoms in the conventional cell
Cell: a = 7.004 Å, b = 8.164 Å, c = 5.596 Å
Sc ×4 at 0.6380 0.6659 0.0000; neighbours 8 O at 2.14–2.51 Å
Mn ×4 at 0.5000 0.0000 0.2512; neighbours 6 O at 1.85–1.90 Å, 2 Mn at 2.79–2.81 Å
Mn ×4 at 0.5873 0.3449 0.5000; neighbours 6 O at 1.90–2.67 Å, 1 Mn at 2.81 Å
O ×4 at 0.5000 0.5000 0.2618; neighbours 2 Mn at 1.94 Å, 2 Sc at 2.22 Å
O ×8 at 0.6254 0.2029 0.2357; neighbours 2 Mn at 1.88–1.90 Å, 2 Sc at 2.14–2.51 Å
O ×4 at 0.6434 0.9149 0.5000; neighbours 4 Mn at 1.85–2.67 Å
O ×4 at 0.6649 0.9320 0.0000; neighbours 2 Mn at 1.90 Å, 2 Sc at 2.18–2.36 Å
Volume 80.0 Å³ per formula unit, formation energy -20.68 eV per formula unit

### YCo4Al
Space group P-6m2 (No. 187), 6 atoms in the conventional cell
Cell: a = 5.047 Å, c = 3.890 Å
Y ×1 at 0.0000 0.0000 0.0000; neighbours 3 Al at 2.91 Å, 15 Co at 2.91–3.19 Å, 2 Y at 3.89 Å
Al ×1 at 0.3333 0.6667 0.0000; neighbours 9 Co at 2.44–2.91 Å, 3 Y at 2.91 Å
Co ×1 at 0.6667 0.3333 0.0000; neighbours 6 Co at 2.42 Å, 3 Al at 2.91 Å, 3 Y at 2.91 Å
Co ×3 at 0.9946 0.4973 0.5000; neighbours 6 Co at 2.42–2.56 Å, 2 Al at 2.44 Å, 4 Y at 3.19 Å
Volume 85.8 Å³ per formula unit, formation energy -1.49 eV per formula unit
Same arrangement of atoms: LaCo4Al, YbCu4Al, CeNiZn4, SmCo4Ag

### W2O5
Space group Pbam (No. 55), 14 atoms in the conventional cell
Cell: a = 5.461 Å, b = 11.471 Å, c = 3.497 Å
W ×4 at 0.1920 0.8646 0.5000; neighbours 5 O at 1.78–2.01 Å
O ×4 at 0.3046 0.8971 0.0000; neighbours 2 W at 1.89 Å
O ×4 at 0.4433 0.7363 0.5000; neighbours 2 W at 1.78–2.01 Å
O ×2 at 0.0000 0.0000 0.5000; neighbours 2 W at 1.87 Å
Volume 109.5 Å³ per formula unit, formation energy -13.21 eV per formula unit

### Rb2GeO3
Space group P2_1/c (No. 14), 72 atoms in the conventional cell
Cell: a = 6.625 Å, b = 13.412 Å, c = 16.597 Å, β = 107.36 °
Rb ×4 at 0.2714 0.9134 0.0281; neighbours 6 O at 2.70–3.59 Å
Rb ×4 at 0.4204 0.6423 0.9971; neighbours 7 O at 2.91–3.62 Å
Rb ×4 at 0.3445 0.9960 0.2785; neighbours 7 O at 2.69–3.57 Å
Rb ×4 at 0.8887 0.1989 0.1989; neighbours 7 O at 2.75–3.64 Å
Rb ×4 at 0.0238 0.1179 0.4182; neighbours 6 O at 2.80–3.01 Å
Rb ×4 at 0.1098 0.3847 0.3581; neighbours 6 O at 2.81–3.37 Å
Ge ×4 at 0.2697 0.1528 0.0992; neighbours 4 O at 1.71–1.80 Å
Ge ×4 at 0.5302 0.7527 0.7145; neighbours 4 O at 1.72–1.80 Å
Ge ×4 at 0.1700 0.3844 0.1346; neighbours 4 O at 1.72–1.80 Å
O ×4 at 0.2885 0.0377 0.5796; neighbours 1 Ge at 1.72 Å, 5 Rb at 2.87–3.03 Å
O ×4 at 0.3483 0.1383 0.7383; neighbours 2 Ge at 1.80 Å, 3 Rb at 2.79–3.64 Å
O ×4 at 0.0984 0.0618 0.1131; neighbours 1 Ge at 1.73 Å, 5 Rb at 2.86–2.92 Å
O ×4 at 0.3039 0.3053 0.8362; neighbours 1 Ge at 1.72 Å, 5 Rb at 2.80–3.00 Å
O ×4 at 0.4759 0.3281 0.6968; neighbours 2 Ge at 1.80 Å, 2 Rb at 2.75–2.98 Å
O ×4 at 0.2716 0.7289 0.6581; neighbours 1 Ge at 1.72 Å, 6 Rb at 2.86–3.57 Å
O ×4 at 0.8831 0.7661 0.4194; neighbours 2 Ge at 1.80 Å, 4 Rb at 2.95–3.62 Å
O ×4 at 0.6103 0.8665 0.9776; neighbours 1 Ge at 1.71 Å, 4 Rb at 2.70–3.31 Å
O ×4 at 0.9324 0.0806 0.6478; neighbours 1 Ge at 1.72 Å, 5 Rb at 2.69–3.37 Å
Volume 117.3 Å³ per formula unit, formation energy -12.12 eV per formula unit

### ZnWO4
Space group P2_1/c (No. 14), 24 atoms in the conventional cell
Cell: a = 7.433 Å, b = 4.791 Å, c = 9.779 Å, β = 112.99 °
Zn ×4 at 0.3143 0.1121 0.3769; neighbours 5 O at 1.95–2.13 Å
W ×4 at 0.8049 0.1189 0.3676; neighbours 5 O at 1.75–2.05 Å
O ×4 at 0.7238 0.0039 0.1810; neighbours 1 W at 1.77 Å, 1 Zn at 1.95 Å
O ×4 at 0.5881 0.4701 0.9053; neighbours 1 W at 1.84 Å, 2 Zn at 1.98–2.08 Å
O ×4 at 0.8030 0.4827 0.3495; neighbours 1 W at 1.75 Å, 1 Zn at 2.13 Å
O ×4 at 0.9255 0.5140 0.0842; neighbours 2 W at 1.94–2.05 Å, 1 Zn at 2.02 Å
Volume 80.2 Å³ per formula unit, formation energy -12.31 eV per formula unit

### BaCuAlCrO5
Space group P1 (No. 1), 9 atoms in the conventional cell
Cell: a = 3.916 Å, b = 3.984 Å, c = 7.071 Å, α = 77.35 °, β = 89.14 °, γ = 89.70 °
Ba ×1 at 0.0021 0.0073 0.9532; neighbours 12 O at 2.70–3.62 Å
Al ×1 at 0.8857 0.0196 0.4624; neighbours 4 O at 1.74–1.87 Å
Cr ×1 at 0.5019 0.5988 0.6672; neighbours 6 O at 1.92–2.09 Å
Cu ×1 at 0.4929 0.4607 0.2267; neighbours 4 O at 1.90–2.04 Å
O ×1 at 0.5720 0.1260 0.6419; neighbours 1 Al at 1.87 Å, 2 Cr at 1.95–2.09 Å, 2 Ba at 2.75–3.07 Å
O ×1 at 0.0156 0.6622 0.6472; neighbours 1 Al at 1.79 Å, 2 Cr at 1.92–2.03 Å, 2 Ba at 2.81–3.00 Å
O ×1 at 0.5339 0.8003 0.3769; neighbours 1 Al at 1.82 Å, 1 Cu at 1.90 Å, 1 Cr at 2.04 Å, 2 Ba at 3.43–3.62 Å
O ×1 at 0.9994 0.3453 0.2636; neighbours 1 Al at 1.74 Å, 2 Cu at 1.99–2.04 Å, 2 Ba at 2.82–3.04 Å
O ×1 at 0.4964 0.4798 0.9488; neighbours 1 Cr at 1.94 Å, 1 Cu at 1.95 Å, 4 Ba at 2.70–2.90 Å
Volume 107.6 Å³ per formula unit, formation energy -20.81 eV per formula unit

### OsAsP
Space group P2/m (No. 10), 6 atoms in the conventional cell
Cell: a = 5.256 Å, b = 2.960 Å, c = 6.042 Å, β = 91.75 °
As ×2 at 0.6695 0.5000 0.6352; neighbours 1 As at 2.38 Å, 3 Os at 2.40–2.44 Å
P ×2 at 0.1637 0.0000 0.8726; neighbours 1 P at 2.34 Å, 3 Os at 2.39–2.41 Å
Os ×1 at 0.5000 0.5000 0.0000; neighbours 2 As at 2.40 Å, 4 P at 2.41 Å, 2 Os at 2.96 Å
Os ×1 at 0.0000 0.0000 0.5000; neighbours 2 P at 2.39 Å, 4 As at 2.44 Å, 2 Os at 2.96 Å
Volume 47.0 Å³ per formula unit, formation energy -1.12 eV per formula unit